Crystal structure (calculated, from a machine-learned potential, ±0.05 eV per atom)

Ba3Mn2N4
Space group P-1 (No. 2), 18 atoms in the conventional cell
Cell: a = 5.878 Å, b = 7.421 Å, c = 7.494 Å, α = 75.69 °, β = 86.81 °, γ = 86.63 °
Ba ×2 at 0.9388 0.9949 0.2541; neighbours 7 N at 2.71–3.32 Å
Ba ×2 at 0.5662 0.7408 0.0071; neighbours 7 N at 2.67–3.35 Å
Ba ×2 at 0.2489 0.5991 0.3962; neighbours 6 N at 2.70–3.01 Å
Mn ×2 at 0.4274 0.1622 0.4143; neighbours 4 N at 1.82–1.97 Å, 1 Mn at 2.55 Å
Mn ×2 at 0.0753 0.5836 0.8353; neighbours 4 N at 2.06–2.19 Å, 1 Mn at 2.61 Å
N ×2 at 0.4734 0.9459 0.3333; neighbours 2 Mn at 1.85–1.97 Å, 5 Ba at 2.79–3.21 Å
N ×2 at 0.0256 0.6922 0.0624; neighbours 2 Mn at 2.06–2.11 Å, 5 Ba at 2.74–3.21 Å
N ×2 at 0.1337 0.2551 0.3868; neighbours 2 Mn at 1.82–2.19 Å, 5 Ba at 2.70–3.35 Å
N ×2 at 0.4038 0.6398 0.7218; neighbours 2 Mn at 1.87–2.09 Å, 5 Ba at 2.67–3.32 Å
Volume 158.0 Å³ per formula unit, formation energy -4.73 eV per formula unit

* * *

Crystal structure (±3 kJ/mol per atom)

### NaZr2Ta2SiP5O24
Space group P1 (No. 1), 105 atoms in the conventional cell
Cell: a = 8.738 Å, b = 8.745 Å, c = 22.537 Å, α = 89.79 °, β = 89.93 °, γ = 60.09 °
Na: neighbours 6 O at 2.39–2.68 Å
Zr: neighbours 6 O at 1.93–2.16 Å
Ta: neighbours 6 O at 1.88–2.03 Å
Si: neighbours 4 O at 1.58–1.65 Å
P: neighbours 4 O at 1.50–1.56 Å
O: neighbours 0 to 1 P at 1.50–1.56 Å, 0 to 1 Ta at 1.88–2.03 Å, 0 to 1 Si at 1.58–1.65 Å, 0 to 1 Zr at 1.93–2.16 Å, 0 to 1 Na at 2.39–2.68 Å
Volume 497.6 Å³ per formula unit, formation energy -9992 kJ/mol